# Relaxed crystal structures (calculated, ±5 kJ/mol per atom)

### Hf9W4P
Space group P6_3/mmc (No. 194), 28 atoms in the conventional cell
Cell: a = 8.621 Å, c = 8.619 Å
Hf ×12 at 0.1975 0.8025 0.4505; neighbours 1 P at 2.66 Å, 4 W at 2.89–3.09 Å, 9 Hf at 3.07–3.51 Å
Hf ×6 at 0.5401 0.4599 0.2500; neighbours 2 W at 2.90 Å, 1 P at 3.09 Å, 10 Hf at 3.22–3.27 Å
P ×2 at 0.3333 0.6667 0.2500; neighbours 9 Hf at 2.66–3.09 Å
W ×6 at 0.8901 0.1099 0.2500; neighbours 4 W at 2.71–2.84 Å, 8 Hf at 2.89–3.09 Å
W ×2 at 0.0000 0.0000 0.5000; neighbours 6 W at 2.71 Å, 6 Hf at 2.98 Å
Volume 277.4 Å³ per formula unit, formation energy -415 kJ/mol
Same arrangement of atoms: Hf9Re4B, Hf9Re4Si, Hf9Re4Ge, Zr9Mo4B

---

### Hf3Pb
Space group Pm-3m (No. 221), 4 atoms in the conventional cell
Cell: a = 4.429 Å
Hf ×3 at 0.5000 0.0000 0.5000; neighbours 8 Hf at 3.13 Å, 4 Pb at 3.13 Å
Pb ×1 at 0.0000 0.0000 0.0000; neighbours 12 Hf at 3.13 Å
Volume 86.9 Å³ per formula unit, formation energy -53 kJ/mol
Same arrangement of atoms: Ca3Ag, Cu3As, Pu3In, SrBi3